## Relaxed crystal structures (calculated, from a machine-learned potential, ±5 kJ/mol per atom)

SiO2
Space group R-3c (No. 167), 108 atoms in the conventional cell
Cell: a = 7.900 Å, c = 29.422 Å
Si ×36 at 0.4114 0.9117 0.5492
O ×36 at 0.2660 0.4583 0.5557
O ×18 at 0.5000 0.0000 0.5000
O ×18 at 0.4134 0.0801 0.5833
Volume 44.2 Å³ per formula unit, formation energy -832 kJ/mol

BaSr3Mn3O10
Space group C2/m (No. 12), 68 atoms in the conventional cell
Cell: a = 12.536 Å, b = 5.524 Å, c = 12.577 Å, β = 90.26 °
Ba ×4 at 0.5337 0.5000 0.1432
Sr ×4 at 0.9702 0.5000 0.6410
Sr ×4 at 0.7396 0.5000 0.3900
Sr ×4 at 0.7601 0.5000 0.8894
Mn ×4 at 0.8707 0.5000 0.1525
Mn ×4 at 0.6320 0.5000 0.6510
Mn ×2 at 0.5000 0.0000 0.0000
Mn ×2 at 0.5000 0.5000 0.5000
O ×4 at 0.9634 0.5000 0.8536
O ×4 at 0.5360 0.5000 0.3555
O ×8 at 0.8899 0.7237 0.0360
O ×8 at 0.6085 0.7278 0.5357
O ×8 at 0.8800 0.7470 0.2527
O ×4 at 0.7303 0.5000 0.1498
O ×4 at 0.7746 0.5000 0.6502
Volume 217.7 Å³ per formula unit, formation energy -4304 kJ/mol

Tb3Sc
Space group Pm-3m (No. 221), 4 atoms in the conventional cell
Cell: a = 4.901 Å
Tb ×3 at 0.0000 0.5000 0.5000
Sc ×1 at 0.0000 0.0000 0.0000
Volume 117.7 Å³ per formula unit, formation energy 21 kJ/mol

Ba2EuV3O11
Space group P2_1/c (No. 14), 68 atoms in the conventional cell
Cell: a = 12.292 Å, b = 7.697 Å, c = 11.042 Å, β = 103.14 °
Ba ×4 at 0.7271 0.7261 0.0567
Ba ×4 at 0.9464 0.2545 0.1112
Eu ×4 at 0.5026 0.4987 0.2896
V ×4 at 0.5944 0.2513 0.0233
V ×4 at 0.8183 0.4822 0.3290
V ×4 at 0.8148 0.0193 0.3280
O ×4 at 0.6842 0.5567 0.2870
O ×4 at 0.3199 0.4480 0.1986
O ×4 at 0.8383 0.2505 0.3345
O ×4 at 0.1213 0.0577 0.0306
O ×4 at 0.1096 0.0624 0.2701
O ×4 at 0.5118 0.2085 0.3753
O ×4 at 0.6127 0.0317 0.0232
O ×4 at 0.7148 0.3589 0.0534
O ×4 at 0.5144 0.2867 0.1332
O ×4 at 0.1258 0.4426 0.2822
O ×4 at 0.1137 0.4363 0.0373
Volume 254.4 Å³ per formula unit, formation energy -4901 kJ/mol

Rb2MgWP2O10
Space group Pbca (No. 61), 128 atoms in the conventional cell
Cell: a = 9.834 Å, b = 12.627 Å, c = 15.316 Å
Rb ×8 at 0.1066 0.8703 0.6045
Rb ×8 at 0.6118 0.1771 0.8408
Mg ×8 at 0.4992 0.8708 0.5036
P ×8 at 0.5768 0.9933 0.3343
P ×8 at 0.7603 0.7419 0.0941
W ×8 at 0.2510 0.4902 0.3583
O ×8 at 0.2219 0.3559 0.8447
O ×8 at 0.8577 0.4994 0.5497
O ×8 at 0.0892 0.6079 0.6120
O ×8 at 0.0924 0.9704 0.4079
O ×8 at 0.9391 0.5012 0.7143
O ×8 at 0.8783 0.2601 0.5530
O ×8 at 0.1250 0.2514 0.9711
O ×8 at 0.6012 0.0943 0.3862
O ×8 at 0.8077 0.4874 0.2653
O ×8 at 0.7734 0.6642 0.6597
Volume 237.7 Å³ per formula unit, formation energy -4067 kJ/mol

TiCr2Te4
Space group C2/m (No. 12), 14 atoms in the conventional cell
Cell: a = 14.168 Å, b = 3.902 Å, c = 6.963 Å, β = 118.69 °
Ti ×2 at 0.0000 0.0000 0.5000
Cr ×4 at 0.2573 0.0000 0.7743
Te ×4 at 0.1211 0.0000 0.9509
Te ×4 at 0.3677 0.0000 0.5344
Volume 168.9 Å³ per formula unit, formation energy -337 kJ/mol